## Relaxed crystal structure (computed, machine-learned potential, ±0.03 eV/atom)

### Ba2SmFeNb4O15
Space group Pc (No. 7), 46 atoms in the conventional cell
Cell: a = 3.975 Å, b = 12.365 Å, c = 12.484 Å, β = 90.03 °
Ba ×2 at 0.6499 0.8936 0.6932; neighbours 12 O at 2.70–3.44 Å
Ba ×2 at 0.6485 0.5826 0.3209; neighbours 13 O at 2.69–3.56 Å
Sm ×2 at 0.6378 0.2591 0.4837; neighbours 12 O at 2.29–3.13 Å
Nb ×2 at 0.1274 0.7504 0.5046; neighbours 6 O at 1.84–2.14 Å
Nb ×2 at 0.1389 0.5350 0.0772; neighbours 6 O at 1.90–2.11 Å
Nb ×2 at 0.1406 0.9607 0.9250; neighbours 6 O at 1.87–2.12 Å
Nb ×2 at 0.1412 0.8241 0.2104; neighbours 6 O at 1.86–2.14 Å
Fe ×2 at 0.1577 0.6695 0.7905; neighbours 6 O at 1.96–2.08 Å
O ×2 at 0.1734 0.4126 0.9839; neighbours 2 Nb at 1.91–2.04 Å, 2 Ba at 2.78–2.91 Å
O ×2 at 0.1793 0.0916 0.0134; neighbours 2 Nb at 1.97 Å, 2 Ba at 2.93–3.08 Å
O ×2 at 0.1822 0.8260 0.8503; neighbours 1 Nb at 1.92 Å, 1 Fe at 2.08 Å, 2 Sm at 2.68–2.93 Å, 2 Ba at 2.83–3.00 Å
O ×2 at 0.1962 0.6791 0.1502; neighbours 2 Nb at 1.96–2.01 Å, 2 Sm at 2.83–3.13 Å, 2 Ba at 3.03–3.27 Å
O ×2 at 0.1656 0.7458 0.6531; neighbours 1 Nb at 1.86 Å, 1 Fe at 1.96 Å, 2 Ba at 2.70–2.79 Å
O ×2 at 0.1734 0.7496 0.3433; neighbours 2 Nb at 1.90–2.02 Å, 2 Ba at 2.81–2.95 Å
O ×2 at 0.1759 0.0324 0.7798; neighbours 2 Nb at 1.98–2.02 Å, 2 Ba at 2.77–2.91 Å
O ×2 at 0.1582 0.4742 0.2181; neighbours 1 Nb at 1.91 Å, 1 Fe at 1.99 Å, 2 Ba at 2.69–2.75 Å
O ×2 at 0.6768 0.1719 0.6929; neighbours 2 Nb at 1.86–2.14 Å, 1 Sm at 2.83 Å, 2 Ba at 3.43 Å
O ×2 at 0.6625 0.3246 0.3122; neighbours 2 Fe at 1.99–2.03 Å, 1 Sm at 2.29 Å, 2 Ba at 3.08–3.19 Å
O ×2 at 0.6657 0.7469 0.4968; neighbours 2 Nb at 1.84–2.14 Å, 2 Ba at 2.99–3.05 Å
O ×2 at 0.1580 0.6363 0.9502; neighbours 1 Nb at 2.02 Å, 1 Fe at 2.03 Å, 2 Sm at 2.34–2.47 Å
O ×2 at 0.1828 0.8692 0.0541; neighbours 2 Nb at 1.98–2.04 Å, 2 Sm at 2.56–2.82 Å
O ×2 at 0.6656 0.4462 0.5717; neighbours 2 Nb at 1.90–2.11 Å, 1 Sm at 2.56 Å, 2 Ba at 3.13–3.56 Å
O ×2 at 0.6720 0.0495 0.4246; neighbours 2 Nb at 1.87–2.12 Å, 1 Sm at 2.70 Å, 1 Ba at 2.97 Å
Volume 306.8 Å³ per formula unit, formation energy -3.012 eV/atom

## Relaxed crystal structures (±0.03 eV per atom)

Ba6Nd2Fe4O15
Space group Cc (No. 9), 108 atoms in the conventional cell
Cell: a = 11.841 Å, b = 20.223 Å, c = 7.029 Å, β = 90.42 °
Ba ×4 at 0.9984 0.3343 0.0172
Ba ×4 at 0.7589 0.5879 0.8263
Ba ×4 at 0.2338 0.5847 0.8340
Ba ×4 at 0.0068 0.8258 0.8369
Ba ×4 at 0.2180 0.7355 0.1693
Ba ×4 at 0.9987 0.9966 0.4902
Nd ×4 at 0.7832 0.7415 0.1661
Nd ×4 at 0.9963 0.5210 0.1635
Fe ×4 at 0.9997 0.6648 0.9757
Fe ×4 at 0.0059 0.1778 0.8322
Fe ×4 at 0.2289 0.4140 0.8416
Fe ×4 at 0.7683 0.4116 0.8254
O ×4 at 0.3454 0.4607 0.7339
O ×4 at 0.6398 0.4505 0.7316
O ×4 at 0.0316 0.0993 0.7047
O ×4 at 0.9904 0.7472 0.1673
O ×4 at 0.8751 0.6197 0.1475
O ×4 at 0.1188 0.6170 0.1618
O ×4 at 0.9981 0.4194 0.3279
O ×4 at 0.8785 0.2933 0.3414
O ×4 at 0.1208 0.2947 0.3226
O ×4 at 0.8691 0.8149 0.4525
O ×4 at 0.8622 0.5319 0.4689
O ×4 at 0.2732 0.6584 0.4914
O ×4 at 0.7432 0.6691 0.4401
O ×4 at 0.1294 0.8023 0.4942
O ×4 at 0.1275 0.5325 0.4753
Volume 420.8 Å³ per formula unit, formation energy -74.01 eV per formula unit

BaNdFe2O6
Space group Cm (No. 8), 20 atoms in the conventional cell
Cell: a = 7.777 Å, b = 7.747 Å, c = 5.527 Å, β = 134.71 °
Ba ×2 at 0.0013 0.0000 0.9997
Nd ×2 at 0.0114 0.5000 0.0003
Fe ×4 at 0.0007 0.2502 0.5001
O ×4 at 0.2302 0.2891 0.4626
O ×4 at 0.2394 0.2696 0.0001
O ×2 at 0.0767 0.0000 0.5660
O ×2 at 0.4701 0.0000 0.5084
Volume 118.3 Å³ per formula unit, formation energy -24.81 eV per formula unit

BaSrNdFeO6
Space group F-43m (No. 216), 40 atoms in the conventional cell
Cell: a = 8.206 Å
Ba ×4 at 0.5000 0.5000 0.5000
Sr ×4 at 0.0000 0.0000 0.0000
Nd ×4 at 0.7500 0.2500 0.2500
Fe ×4 at 0.2500 0.7500 0.7500
O ×24 at 0.7500 0.2500 0.5231
Volume 138.2 Å³ per formula unit, formation energy -26.49 eV per formula unit
Same arrangement of atoms: KCoLaWO6, KCaEuSeO6, KLaInSbO6, CaPrMnSbO6

Ba5SrNd2Fe4O15
Space group Cc (No. 9), 108 atoms in the conventional cell
Cell: a = 11.721 Å, b = 20.181 Å, c = 6.952 Å, β = 90.30 °
Ba ×4 at 0.4992 0.4984 0.4865
Ba ×4 at 0.4979 0.8325 0.0202
Ba ×4 at 0.2585 0.0880 0.8307
Ba ×4 at 0.7388 0.0876 0.8393
Ba ×4 at 0.4996 0.3258 0.8383
Sr ×4 at 0.7163 0.2378 0.1704
Nd ×4 at 0.2818 0.2391 0.1714
Nd ×4 at 0.4999 0.0218 0.1681
Fe ×4 at 0.5004 0.1666 0.9793
Fe ×4 at 0.5022 0.6789 0.8367
Fe ×4 at 0.7310 0.9108 0.8429
Fe ×4 at 0.2683 0.9121 0.8336
O ×4 at 0.3667 0.3048 0.4634
O ×4 at 0.3678 0.0324 0.4725
O ×4 at 0.7700 0.1634 0.4892
O ×4 at 0.2330 0.1660 0.4588
O ×4 at 0.6311 0.3038 0.4896
O ×4 at 0.6350 0.0313 0.4772
O ×4 at 0.5003 0.9190 0.3337
O ×4 at 0.3756 0.7925 0.3409
O ×4 at 0.6231 0.7931 0.3278
O ×4 at 0.4955 0.2477 0.1661
O ×4 at 0.3754 0.1225 0.1571
O ×4 at 0.6208 0.1214 0.1655
O ×4 at 0.8528 0.9512 0.7264
O ×4 at 0.1480 0.9560 0.7242
O ×4 at 0.5110 0.5983 0.7146
Volume 411.1 Å³ per formula unit, formation energy -74.69 eV per formula unit